UA2Ge2, A = Fe, Co, Ni and Cu, space group I4/mmm (No. 139) (calculated, ±6 kJ/mol per atom)

| compound | a (Å) | c (Å) | A–Ge distance (Å) | energy of formation (kJ/mol) |
| --- | --- | --- | --- | --- |
| UFe2Ge2 | 4.026 | 9.753 | 2.34 | -178 |
| UCo2Ge2 | 3.991 | 9.852 | 2.34 | -244 |
| UNi2Ge2 | 4.026 | 9.759 | 2.35 | -283 |
| UCu2Ge2 | 4.029 | 10.261 | 2.42 | -185 |

---

UL2Ge2, L = Co, Rh and Ir, space group I4/mmm (No. 139) (±0.07 eV/atom)

compound: UCo2Ge2, URh2Ge2, UIr2Ge2
a (Å): 3.991, 4.076, 4.094
c (Å): 9.852, 10.322, 10.311
volume per formula unit (Å³): 78.5, 85.7, 86.4
L–Ge distance (Å): 2.34, 2.44, 2.45
energy of formation (eV/atom): -0.507, -0.740, -0.601

---

UJ3B2, J = Fe, Ru and Os, space group P6/mmm (No. 191)

compound  a (Å)  c (Å)  volume per formula unit (Å³)  energy of formation (eV/atom)
UFe3B2    5.102  2.866  64.6                          -0.349
URu3B2    5.460  2.966  76.6                          -0.464
UOs3B2    5.519  2.971  78.4                          -0.316

---

UQB4, Q = V, Mn, Fe and Co, space group Pbam (No. 55)

{"compound": "UVB4", "a (Å)": "5.911", "b (Å)": "11.441", "c (Å)": "3.517", "volume per formula unit (Å³)": "59.5", "Q–B distance (Å)": "2.31", "formation energy (eV/atom)": "-0.735"}
{"compound": "UMnB4", "a (Å)": "5.858", "b (Å)": "11.346", "c (Å)": "3.431", "volume per formula unit (Å³)": "57.0", "Q–B distance (Å)": "2.22", "formation energy (eV/atom)": "-0.647"}
{"compound": "UFeB4", "a (Å)": "5.871", "b (Å)": "11.379", "c (Å)": "3.387", "volume per formula unit (Å³)": "56.6", "Q–B distance (Å)": "2.21", "formation energy (eV/atom)": "-0.591"}
{"compound": "UCoB4", "a (Å)": "5.886", "b (Å)": "11.411", "c (Å)": "3.371", "volume per formula unit (Å³)": "56.6", "Q–B distance (Å)": "2.22", "formation energy (eV/atom)": "-0.575"}

---

URC2, R = Cr, Mo and W, space group Pnma (No. 62) (±0.07 eV per atom)

UCrC2: a 5.472 Å; b 3.178 Å; c 10.590 Å; volume per formula unit 46.0 Å³; R–C distance 2.03 Å; formation energy from the elements -1.34 eV per formula unit. UMoC2: a 5.643 Å; b 3.223 Å; c 10.937 Å; volume per formula unit 49.7 Å³; R–C distance 2.14 Å; formation energy from the elements -1.79 eV per formula unit. UWC2: a 5.649 Å; b 3.228 Å; c 10.927 Å; volume per formula unit 49.8 Å³; R–C distance 2.14 Å; formation energy from the elements -1.77 eV per formula unit.

---

V3X, X = Si, Sn and Pb, space group Pm-3n (No. 223) (±0.05 eV per atom)

compound: V3Si, V3Sn, V3Pb
a (Å): 4.704, 4.956, 5.007
X–V distance (Å): 2.63, 2.77, 2.80
energy of formation (eV per formula unit): -1.78, -0.68, 0.41